## Relaxed crystal structures (calculated, ±1.2 kcal/mol per atom)

### Tl2AgI3
Space group R-3 (No. 148), 54 atoms in the conventional cell
Cell: a = 10.306 Å, c = 19.673 Å
Tl ×18 at 0.5954 0.9676 0.0759; neighbours 8 I at 3.38–3.79 Å
Ag ×3 at 0.6667 0.3333 0.3333; neighbours 6 I at 3.09 Å
Ag ×6 at 0.3333 0.6667 0.8255; neighbours 4 I at 2.76–2.88 Å
I ×18 at 0.9961 0.2441 0.0899; neighbours 2 Ag at 2.88–3.09 Å, 5 Tl at 3.38–3.79 Å
I ×6 at 0.3333 0.6667 0.9656; neighbours 1 Ag at 2.76 Å, 6 Tl at 3.56–3.64 Å
I ×3 at 0.3333 0.6667 0.1667; neighbours 6 Tl at 3.42 Å
Volume 201.1 Å³ per formula unit, formation energy -76 kcal/mol

### InH8C8N4Cl7
Space group P1 (No. 1), 56 atoms in the conventional cell
Cell: a = 8.155 Å, b = 8.512 Å, c = 13.965 Å, α = 92.90 °, β = 96.51 °, γ = 99.15 °
In ×1 at 0.5797 0.7078 0.5245; neighbours 4 Cl at 2.35–2.38 Å
In ×1 at 0.9916 0.2849 0.0054; neighbours 4 Cl at 2.35–2.37 Å
H ×1 at 0.2623 0.3759 0.4761; neighbours 1 C at 1.08 Å
H ×1 at 0.0912 0.5755 0.7539; neighbours 1 C at 1.10 Å
H ×1 at 0.5998 0.4417 0.1026; neighbours 1 C at 1.08 Å
H ×1 at 0.3731 0.6926 0.0099; neighbours 1 C at 1.08 Å
H ×1 at 0.9348 0.5325 0.4496; neighbours 1 C at 1.08 Å
H ×1 at 0.0300 0.9520 0.4349; neighbours 1 Cl at 1.29 Å
H ×1 at 0.3294 0.9889 0.9292; neighbours 1 Cl at 1.30 Å
H ×1 at 0.9283 0.8350 0.8843; neighbours 1 N at 1.05 Å
H ×1 at 0.7314 0.0257 0.2556; neighbours 1 C at 1.08 Å
H ×1 at 0.1532 0.9534 0.7078; neighbours 1 C at 1.09 Å
H ×1 at 0.1839 0.0360 0.1616; neighbours 1 C at 1.08 Å
H ×1 at 0.6447 0.0414 0.7211; neighbours 1 Cl at 1.32 Å
H ×1 at 0.5309 0.5622 0.2919; neighbours 1 N at 1.02 Å
H ×1 at 0.3676 0.2618 0.6660; neighbours 1 C at 1.08 Å
H ×1 at 0.1993 0.7305 0.2722; neighbours 1 C at 1.09 Å
H ×1 at 0.6820 0.6384 0.7644; neighbours 1 C at 1.08 Å
C ×1 at 0.6120 0.0632 0.2379; neighbours 1 H at 1.08 Å, 1 N at 1.32 Å, 1 C at 1.35 Å
C ×1 at 0.1710 0.0473 0.6582; neighbours 1 H at 1.09 Å, 1 N at 1.24 Å, 1 C at 1.48 Å
C ×1 at 0.2802 0.9664 0.1826; neighbours 1 H at 1.08 Å, 2 C at 1.41–1.50 Å, 1 N at 1.57 Å
C ×1 at 0.7011 0.9088 0.8162; neighbours 1 N at 1.25 Å, 1 C at 1.66 Å
C ×1 at 0.4450 0.0454 0.2103; neighbours 2 C at 1.35–1.41 Å, 1 N at 1.36 Å
C ×1 at 0.2343 0.2199 0.6545; neighbours 1 H at 1.08 Å, 2 C at 1.41–1.48 Å, 1 N at 1.57 Å
C ×1 at 0.2354 0.8005 0.2128; neighbours 1 H at 1.09 Å, 1 N at 1.23 Å, 1 C at 1.50 Å
C ×1 at 0.6636 0.7126 0.8258; neighbours 1 H at 1.08 Å, 2 C at 1.39–1.66 Å, 1 N at 1.45 Å
C ×1 at 0.6307 0.6999 0.1750; neighbours 1 N at 1.29 Å, 1 C at 1.55 Å
C ×1 at 0.5388 0.6583 0.8814; neighbours 2 C at 1.36–1.39 Å, 1 N at 1.36 Å
C ×1 at 0.0505 0.5028 0.4289; neighbours 1 H at 1.08 Å, 1 N at 1.26 Å, 1 C at 1.43 Å
C ×1 at 0.1271 0.3299 0.6730; neighbours 1 N at 1.35 Å, 2 C at 1.35–1.41 Å
C ×1 at 0.6653 0.5273 0.1593; neighbours 1 H at 1.08 Å, 1 N at 1.39 Å, 1 C at 1.55 Å, 1 Cl at 1.77 Å
C ×1 at 0.4274 0.6535 0.9473; neighbours 1 H at 1.08 Å, 1 N at 1.31 Å, 1 C at 1.36 Å
C ×1 at 0.1667 0.3949 0.4199; neighbours 1 H at 1.08 Å, 1 C at 1.43 Å, 1 N at 1.50 Å, 1 Cl at 1.76 Å
C ×1 at 0.0787 0.4631 0.7096; neighbours 1 H at 1.10 Å, 1 N at 1.32 Å, 1 C at 1.35 Å
N ×1 at 0.5398 0.1914 0.2330; neighbours 2 C at 1.32–1.36 Å
N ×1 at 0.1630 0.0845 0.5735; neighbours 2 C at 1.24–1.57 Å
N ×1 at 0.2660 0.7979 0.1282; neighbours 2 C at 1.23–1.57 Å
N ×1 at 0.7999 0.8379 0.8656; neighbours 1 H at 1.05 Å, 2 C at 1.25–1.45 Å
N ×1 at 0.5792 0.5888 0.2294; neighbours 1 H at 1.02 Å, 2 C at 1.29–1.39 Å
N ×1 at 0.4099 0.5348 0.8811; neighbours 2 C at 1.31–1.36 Å
N ×1 at 0.1713 0.5584 0.3845; neighbours 2 C at 1.26–1.50 Å
N ×1 at 0.9714 0.3627 0.6481; neighbours 2 C at 1.32–1.35 Å
Cl ×1 at 0.1216 0.2339 0.3315; neighbours 1 C at 1.76 Å
Cl ×1 at 0.6148 0.1093 0.6396; neighbours 1 H at 1.32 Å
Cl ×1 at 0.8674 0.4878 0.1981; neighbours 1 C at 1.77 Å
Cl ×1 at 0.1515 0.7905 0.8543
Cl ×1 at 0.5905 0.4588 0.4418; neighbours 1 In at 2.38 Å
Cl ×1 at 0.3682 0.6630 0.6282; neighbours 1 In at 2.37 Å
Cl ×1 at 0.2408 0.4087 0.0992; neighbours 1 In at 2.35 Å
Cl ×1 at 0.8036 0.4491 0.9459; neighbours 1 In at 2.35 Å
Cl ×1 at 0.5062 0.8830 0.4085; neighbours 1 In at 2.35 Å
Cl ×1 at 0.8442 0.7620 0.6182; neighbours 1 In at 2.36 Å
Cl ×1 at 0.8783 0.0640 0.0870; neighbours 1 In at 2.37 Å
Cl ×1 at 0.0622 0.1773 0.8584; neighbours 1 In at 2.37 Å
Cl ×1 at 0.9417 0.8530 0.3687; neighbours 1 H at 1.29 Å
Cl ×1 at 0.4672 0.0727 0.9735; neighbours 1 H at 1.30 Å
Volume 474.3 Å³ per formula unit, formation energy 69 kcal/mol

### CaTiH6O2F6
Space group C2 (No. 5), 32 atoms in the conventional cell
Cell: a = 12.569 Å, b = 5.157 Å, c = 5.771 Å, β = 95.94 °
Ca ×2 at 0.5000 0.1643 0.5000; neighbours 6 F at 2.25–2.30 Å
Ti ×2 at 0.0000 0.0477 0.0000; neighbours 6 F at 2.09–2.18 Å
H ×4 at 0.2912 0.4328 0.2689; neighbours 1 O at 1.03 Å
H ×4 at 0.1852 0.6607 0.2761; neighbours 1 O at 1.04 Å
H ×4 at 0.3420 0.8599 0.7187; neighbours 1 O at 0.99 Å
O ×4 at 0.2179 0.4813 0.3225; neighbours 3 H at 0.99–1.04 Å
F ×4 at 0.0283 0.3383 0.2518; neighbours 1 Ti at 2.09 Å, 1 Ca at 2.26 Å
F ×4 at 0.3925 0.3670 0.2206; neighbours 1 Ti at 2.16 Å, 1 Ca at 2.25 Å
F ×4 at 0.3884 0.3612 0.7379; neighbours 1 Ti at 2.18 Å, 1 Ca at 2.30 Å
Volume 186.0 Å³ per formula unit, formation energy -788 kcal/mol

---

## Relaxed crystal structures (±0.05 eV/atom)

### Mg6ZnSb
Space group Amm2 (No. 38), 16 atoms in the conventional cell
Cell: a = 5.023 Å, b = 6.494 Å, c = 10.585 Å
Mg ×4 at 0.0000 0.7491 0.0868
Mg ×4 at 0.5000 0.7634 0.9137
Mg ×2 at 0.5000 0.5000 0.1669
Mg ×2 at 0.5000 0.5000 0.6645
Zn ×2 at 0.0000 0.5000 0.3318
Sb ×2 at 0.0000 0.5000 0.8361
Volume 172.7 Å³ per formula unit, formation energy -0.056 eV/atom

### Fe2IrRh
Space group C2/m (No. 12), 8 atoms in the conventional cell
Cell: a = 8.602 Å, b = 2.673 Å, c = 4.636 Å, β = 100.37 °
Fe ×4 at 0.2505 0.5000 0.7501
Ir ×2 at 0.0000 0.5000 0.0000
Rh ×2 at 0.0000 0.0000 0.5000
Volume 52.4 Å³ per formula unit, formation energy -0.035 eV/atom

### BiF5
Space group I4/m (No. 87), 12 atoms in the conventional cell
Cell: a = 6.413 Å, c = 4.222 Å
Bi ×2 at 0.0000 0.0000 0.0000
F ×8 at 0.4036 0.7868 0.5000
F ×2 at 0.5000 0.5000 0.0000
Volume 86.8 Å³ per formula unit, formation energy -1.736 eV/atom
Same arrangement of atoms: SbF5, WF5, NpF5, UF5